Crystal structures (calculated, from a machine-learned potential, ±1.2 kcal/mol per atom)

### HBO2
Space group P-43n (No. 218), 96 atoms in the conventional cell
Cell: a = 8.899 Å
B ×24 at 0.1924 0.5831 0.2825; neighbours 4 O at 1.43–1.52 Å
H ×24 at 0.1651 0.6080 0.5725; neighbours 1 O at 1.01 Å
O ×24 at 0.1990 0.6693 0.4178; neighbours 2 B at 1.43 Å
O ×24 at 0.0722 0.6450 0.1786; neighbours 1 H at 1.01 Å, 2 B at 1.49–1.52 Å
Volume 29.4 Å³ per formula unit, formation energy −197 kcal/mol

### HBO2
Space group P2_1/c (No. 14), 48 atoms in the conventional cell
Cell: a = 6.737 Å, b = 8.813 Å, c = 7.002 Å, β = 93.89 °
B ×4 at 0.5204 0.2098 0.7364; neighbours 3 O at 1.35–1.38 Å
B ×4 at 0.8273 0.1630 0.5971; neighbours 3 O at 1.36 Å
B ×4 at 0.6709 0.9567 0.7671; neighbours 4 O at 1.43–1.56 Å
H ×4 at 0.8729 0.8683 0.9903; neighbours 1 O at 0.99 Å
H ×4 at 0.0626 0.1336 0.4546; neighbours 1 O at 0.98 Å
H ×4 at 0.6849 0.9574 0.0740; neighbours 1 O at 0.99 Å
O ×4 at 0.3759 0.3042 0.7873; neighbours 2 B at 1.35–1.43 Å
O ×4 at 0.5048 0.0589 0.7819; neighbours 2 B at 1.37–1.45 Å
O ×4 at 0.6811 0.2621 0.6436; neighbours 2 B at 1.37 Å
O ×4 at 0.8175 0.0134 0.6430; neighbours 2 B at 1.36–1.45 Å
O ×4 at 0.9801 0.2170 0.4981; neighbours 1 H at 0.98 Å, 1 B at 1.37 Å
O ×4 at 0.7789 0.9543 0.9709; neighbours 2 H at 0.99 Å, 1 B at 1.56 Å
Volume 34.6 Å³ per formula unit, formation energy −196 kcal/mol

### HBO2
Space group Pnma (No. 62), 48 atoms in the conventional cell
Cell: a = 9.689 Å, b = 6.029 Å, c = 8.004 Å
B ×4 at 0.6725 0.2500 0.0020; neighbours 3 O at 1.36–1.38 Å
B ×4 at 0.9172 0.2500 0.9988; neighbours 3 O at 1.36–1.38 Å
B ×4 at 0.7931 0.2500 0.7440; neighbours 3 O at 1.36 Å
H ×4 at 0.9688 0.2500 0.4752; neighbours 1 O at 0.98 Å
H ×4 at 0.7055 0.2500 0.5227; neighbours 1 O at 0.98 Å
H ×4 at 0.0387 0.2500 0.1976; neighbours 1 O at 0.98 Å
O ×4 at 0.5534 0.2500 0.0909; neighbours 1 H at 0.98 Å, 1 B at 1.36 Å
O ×4 at 0.7956 0.2500 0.0887; neighbours 2 B at 1.38 Å
O ×4 at 0.0422 0.2500 0.0750; neighbours 1 H at 0.98 Å, 1 B at 1.36 Å
O ×4 at 0.6712 0.2500 0.8309; neighbours 2 B at 1.37 Å
O ×4 at 0.9156 0.2500 0.8280; neighbours 2 B at 1.36 Å
O ×4 at 0.7970 0.2500 0.5743; neighbours 1 H at 0.98 Å, 1 B at 1.36 Å
Volume 39.0 Å³ per formula unit, formation energy −194 kcal/mol

### H3BO3
Space group P-1 (No. 2), 28 atoms in the conventional cell
Cell: a = 6.243 Å, b = 7.002 Å, c = 7.016 Å, α = 119.77 °, β = 92.71 °, γ = 101.38 °
B ×2 at 0.7608 0.6913 0.2417; neighbours 3 O at 1.36 Å
B ×2 at 0.2606 0.6482 0.4266; neighbours 3 O at 1.36 Å
H ×2 at 0.7617 0.7366 0.9860; neighbours 1 O at 0.98 Å
H ×2 at 0.2595 0.3469 0.3822; neighbours 1 O at 0.98 Å
H ×2 at 0.2483 0.6895 0.1675; neighbours 1 O at 0.98 Å
H ×2 at 0.7575 0.9460 0.5424; neighbours 1 O at 0.98 Å
H ×2 at 0.7399 0.3854 0.1948; neighbours 1 O at 0.98 Å
H ×2 at 0.7493 0.0987 0.2750; neighbours 1 O at 0.98 Å
O ×2 at 0.7721 0.8229 0.1483; neighbours 1 H at 0.98 Å, 1 B at 1.36 Å
O ×2 at 0.7566 0.7846 0.4645; neighbours 1 H at 0.98 Å, 1 B at 1.37 Å
O ×2 at 0.7509 0.4651 0.1124; neighbours 1 H at 0.98 Å, 1 B at 1.37 Å
O ×2 at 0.7364 0.2559 0.3497; neighbours 1 H at 0.98 Å, 1 B at 1.36 Å
O ×2 at 0.7487 0.2256 0.6711; neighbours 1 H at 0.98 Å, 1 B at 1.37 Å
O ×2 at 0.7359 0.5745 0.7010; neighbours 1 H at 0.98 Å, 1 B at 1.36 Å
Volume 64.3 Å³ per formula unit, formation energy −275 kcal/mol

### H26B20O
Space group C2/c (No. 15), 188 atoms in the conventional cell
Cell: a = 24.397 Å, b = 6.749 Å, c = 9.821 Å, β = 99.42 °
B ×8 at 0.8357 0.0404 0.8752; neighbours 2 H at 1.18–1.32 Å, 4 B at 1.75–1.97 Å
B ×8 at 0.8045 0.1804 0.7292; neighbours 3 H at 1.18–1.33 Å, 3 B at 1.72–1.78 Å
B ×8 at 0.8409 0.4094 0.7432; neighbours 2 H at 1.18–1.32 Å, 4 B at 1.74–1.98 Å
B ×8 at 0.9231 0.3980 0.7780; neighbours 2 H at 1.18–1.29 Å, 4 B at 1.75–1.98 Å
B ×8 at 0.9537 0.1558 0.7936; neighbours 1 O at 1.36 Å, 3 B at 1.73–1.79 Å
B ×8 at 0.9174 0.0269 0.9104; neighbours 2 H at 1.18–1.28 Å, 4 B at 1.74–1.97 Å
B ×8 at 0.8179 0.2951 0.8875; neighbours 1 H at 1.18 Å, 5 B at 1.72–1.78 Å
B ×8 at 0.8817 0.4270 0.9061; neighbours 1 H at 1.18 Å, 5 B at 1.74–1.78 Å
B ×8 at 0.9417 0.2762 0.9415; neighbours 1 H at 1.18 Å, 5 B at 1.73–1.79 Å
B ×8 at 0.8784 0.1957 0.9887; neighbours 1 H at 1.19 Å, 5 B at 1.74–1.77 Å
H ×8 at 0.8335 0.0129 0.7415; neighbours 2 B at 1.32 Å
H ×8 at 0.8376 0.2645 0.6517; neighbours 2 B at 1.32 Å
H ×8 at 0.9200 0.2576 0.6882; neighbours 1 B at 1.29 Å
H ×8 at 0.9154 0.0016 0.7804; neighbours 1 B at 1.28 Å
H ×8 at 0.8115 0.9040 0.9123; neighbours 1 B at 1.18 Å
H ×8 at 0.7617 0.1477 0.6581; neighbours 1 B at 1.18 Å
H ×8 at 0.8204 0.5481 0.6812; neighbours 1 B at 1.18 Å
H ×8 at 0.9477 0.5306 0.7376; neighbours 1 B at 1.18 Å
H ×8 at 0.9387 0.8852 0.9667; neighbours 1 B at 1.18 Å
H ×8 at 0.7811 0.3538 0.9413; neighbours 1 B at 1.18 Å
H ×8 at 0.8837 0.5877 0.9552; neighbours 1 B at 1.18 Å
H ×8 at 0.8780 0.8336 0.6076; neighbours 1 B at 1.19 Å
H ×8 at 0.9797 0.6778 0.5263; neighbours 1 B at 1.18 Å
O ×4 at 0.5000 0.5829 0.7500; neighbours 2 B at 1.36 Å
Volume 398.8 Å³ per formula unit, formation energy −153 kcal/mol

### H3BP4O6
Space group Pbca (No. 61), 224 atoms in the conventional cell
Cell: a = 8.579 Å, b = 15.541 Å, c = 22.566 Å
B ×8 at 0.7783 0.2310 0.2961; neighbours 3 H at 1.20 Å, 1 P at 1.87 Å
B ×8 at 0.2096 0.9187 0.4691; neighbours 3 H at 1.20 Å, 1 P at 1.87 Å
P ×8 at 0.3046 0.0119 0.4313; neighbours 3 O at 1.58 Å, 1 B at 1.87 Å
P ×8 at 0.6598 0.1326 0.3113; neighbours 3 O at 1.58 Å, 1 B at 1.87 Å
P ×8 at 0.6817 0.9607 0.2551; neighbours 3 O at 1.63–1.67 Å
P ×8 at 0.5213 0.8970 0.3668; neighbours 3 O at 1.62–1.66 Å
P ×8 at 0.3796 0.1816 0.4863; neighbours 3 O at 1.62–1.66 Å
P ×8 at 0.4233 0.2442 0.3604; neighbours 3 O at 1.62–1.67 Å
P ×8 at 0.8274 0.9874 0.3709; neighbours 3 O at 1.63–1.66 Å
P ×8 at 0.1199 0.1698 0.4027; neighbours 3 O at 1.63–1.66 Å
H ×8 at 0.3125 0.8759 0.4903; neighbours 1 B at 1.20 Å
H ×8 at 0.1443 0.8844 0.4279; neighbours 1 B at 1.21 Å
H ×8 at 0.9086 0.2071 0.2849; neighbours 1 B at 1.20 Å
H ×8 at 0.7689 0.2651 0.3445; neighbours 1 B at 1.22 Å
H ×8 at 0.1204 0.9496 0.5045; neighbours 1 B at 1.21 Å
H ×8 at 0.7126 0.2707 0.2577; neighbours 1 B at 1.20 Å
O ×8 at 0.8297 0.9609 0.3007; neighbours 2 P at 1.63 Å
O ×8 at 0.1878 0.0703 0.3950; neighbours 2 P at 1.58–1.66 Å
O ×8 at 0.5481 0.9187 0.2972; neighbours 2 P at 1.62 Å
O ×8 at 0.6902 0.9239 0.3946; neighbours 2 P at 1.63 Å
O ×8 at 0.2396 0.2203 0.3589; neighbours 2 P at 1.62 Å
O ×8 at 0.4673 0.2220 0.4291; neighbours 2 P at 1.62 Å
O ×8 at 0.4868 0.1522 0.3309; neighbours 2 P at 1.58–1.67 Å
O ×8 at 0.7272 0.0780 0.3648; neighbours 2 P at 1.59–1.66 Å
O ×8 at 0.6361 0.0646 0.2596; neighbours 2 P at 1.59–1.67 Å
O ×8 at 0.1973 0.1926 0.4668; neighbours 2 P at 1.63 Å
O ×8 at 0.3963 0.0767 0.4727; neighbours 2 P at 1.58–1.66 Å
O ×8 at 0.4275 0.9877 0.3821; neighbours 2 P at 1.58–1.66 Å
Volume 188.0 Å³ per formula unit, formation energy −415 kcal/mol

* * *

Crystal structure

### Rb3H2B2P3O13
Space group P2_1/c (No. 14), 92 atoms in the conventional cell
Cell: a = 7.738 Å, b = 6.630 Å, c = 24.146 Å, β = 92.55 °
Rb ×4 at 0.5262 0.8036 0.8512
Rb ×4 at 0.7574 0.7876 0.6933
Rb ×4 at 0.8119 0.7611 0.5145
B ×4 at 0.1046 0.6166 0.6167
B ×4 at 0.1821 0.9640 0.6184
P ×4 at 0.0636 0.7500 0.8938
P ×4 at 0.2621 0.7506 0.7104
P ×4 at 0.3862 0.7294 0.5626
H ×4 at 0.1333 0.7651 0.7893
H ×4 at 0.3047 0.7560 0.4766
O ×4 at 0.1170 0.8184 0.7498
O ×4 at 0.4151 0.7207 0.4992
O ×4 at 0.0418 0.9850 0.8938
O ×4 at 0.1262 0.1722 0.6161
O ×4 at 0.1329 0.6850 0.9502
O ×4 at 0.1751 0.6904 0.8470
O ×4 at 0.1865 0.5766 0.6730
O ×4 at 0.2395 0.5751 0.5747
O ×4 at 0.2870 0.9347 0.6721
O ×4 at 0.3088 0.9420 0.5736
O ×4 at 0.0469 0.8204 0.6129
O ×4 at 0.4219 0.6835 0.7410
O ×4 at 0.5503 0.6863 0.5944
Volume 309.4 Å³ per formula unit, formation energy -1300 kcal/mol